Crystal structures (computed, ±5 kJ/mol per atom)

Cu3RhN
Space group Pm-3m (No. 221), 5 atoms in the conventional cell
Cell: a = 3.823 Å
Cu ×3 at 0.5000 0.0000 0.0000
Rh ×1 at 0.5000 0.5000 0.5000
N ×1 at 0.0000 0.0000 0.0000
Volume 55.9 Å³ per formula unit, formation energy 166 kJ/mol

LiVP2O7
Space group P2_1/c (No. 14), 44 atoms in the conventional cell
Cell: a = 6.904 Å, b = 8.158 Å, c = 9.667 Å, β = 111.52 °
Li ×4 at 0.1748 0.6364 0.7483
V ×4 at 0.7778 0.0009 0.2509
P ×4 at 0.2038 0.1816 0.4432
P ×4 at 0.3880 0.7850 0.0564
O ×4 at 0.7833 0.8329 0.3986
O ×4 at 0.8753 0.6531 0.6256
O ×4 at 0.7388 0.1924 0.3720
O ×4 at 0.4324 0.1608 0.4412
O ×4 at 0.2597 0.8173 0.8938
O ×4 at 0.0846 0.0414 0.3439
O ×4 at 0.5189 0.0613 0.8575
Volume 126.6 Å³ per formula unit, formation energy -2775 kJ/mol